Crystal structures (calculated, machine-learned potential, ±1.2 kcal/mol per atom)

### Sm2Fe15Ga2C
Space group C2/m (No. 12), 40 atoms in the conventional cell
Cell: a = 9.739 Å, b = 8.603 Å, c = 6.498 Å, β = 99.17 °
Sm ×4; neighbours 1 C at 2.53 Å, 18 Fe at 3.00–3.37 Å, 1 Ga at 3.06 Å, 3 Sm at 3.83–4.95 Å
Ga ×4; neighbours 1 Ga at 2.59 Å, 12 Fe at 2.61–2.89 Å, 1 Sm at 3.06 Å
Fe ×4; neighbours 1 C at 1.93 Å, 8 Fe at 2.48–2.68 Å, 1 Ga at 2.64 Å, 3 Sm at 3.10–3.26 Å
Fe ×8; neighbours 8 Fe at 2.47–2.63 Å, 1 Ga at 2.64 Å, 3 Sm at 3.06–3.25 Å
Fe ×4; neighbours 1 C at 1.86 Å, 8 Fe at 2.45–2.68 Å, 2 Ga at 2.76 Å, 2 Sm at 3.14 Å
Fe ×8; neighbours 9 Fe at 2.46–3.49 Å, 2 Ga at 2.87–2.89 Å, 2 Sm at 3.00–3.05 Å
Fe ×2; neighbours 8 Fe at 2.47 Å, 2 Ga at 2.62 Å, 2 Sm at 3.34 Å
Fe ×4; neighbours 8 Fe at 2.45–2.49 Å, 2 Ga at 2.61 Å, 2 Sm at 3.37 Å
C ×2; neighbours 4 Fe at 1.86–1.93 Å, 2 Sm at 2.53 Å
Volume 268.8 Å³ per formula unit, formation energy -22 kcal/mol

---

### Sb3O14
Space group P1 (No. 1), 34 atoms in the conventional cell
Cell: a = 5.143 Å, b = 5.691 Å, c = 19.316 Å, α = 87.52 °, β = 84.85 °, γ = 65.95 °
Sb ×1; neighbours 6 O at 1.90–2.13 Å
Sb ×1; neighbours 6 O at 1.91–2.21 Å
Sb ×1; neighbours 6 O at 1.89–2.21 Å
Sb ×1; neighbours 6 O at 1.92–2.12 Å
Sb ×1; neighbours 6 O at 1.93–2.16 Å
Sb ×1; neighbours 5 O at 1.92–2.02 Å
O ×1; neighbours 1 O at 1.30 Å, 1 Sb at 2.21 Å
O ×1; neighbours 1 O at 1.31 Å, 1 Sb at 2.05 Å
O ×1; neighbours 1 O at 1.19 Å
O ×1; neighbours 1 O at 1.19 Å
O ×1; neighbours 2 Sb at 1.93 Å
O ×1; neighbours 3 Sb at 2.02–2.13 Å
O ×1; neighbours 2 Sb at 1.90 Å
O ×1; neighbours 2 Sb at 1.97–2.01 Å
O ×1; neighbours 2 Sb at 1.93–1.97 Å
O ×1; neighbours 1 Sb at 1.93 Å
O ×1; neighbours 2 Sb at 1.89–1.94 Å
O ×1; neighbours 1 Sb at 1.96 Å
O ×1; neighbours 1 Sb at 1.93 Å
O ×1; neighbours 1 Sb at 1.92 Å
O ×1; neighbours 1 O at 1.19 Å
O ×1; neighbours 1 O at 1.19 Å
O ×1; neighbours 3 Sb at 1.94–2.16 Å
O ×1; neighbours 2 Sb at 1.91 Å
O ×1; neighbours 3 Sb at 1.99–2.20 Å
O ×1; neighbours 3 Sb at 1.99–2.21 Å
O ×1; neighbours 1 O at 1.31 Å
O ×1; neighbours 2 Sb at 1.94 Å
O ×1; neighbours 1 O at 1.30 Å, 1 Sb at 2.13 Å
O ×1; neighbours 2 Sb at 1.94–1.97 Å
O ×1; neighbours 1 O at 1.21 Å
O ×1; neighbours 1 O at 1.21 Å
O ×1; neighbours 1 O at 1.21 Å
O ×1; neighbours 1 O at 1.21 Å
Volume 257.1 Å³ per formula unit, formation energy -222 kcal/mol

---

### Na5YTa3Si5PO24
Space group P1 (No. 1), 117 atoms in the conventional cell
Cell: a = 8.941 Å, b = 8.946 Å, c = 22.107 Å, α = 90.29 °, β = 90.08 °, γ = 119.85 °
Na: neighbours 6 to 8 O at 2.24–3.00 Å
Y: neighbours 6 O at 2.11–2.31 Å
Ta: neighbours 6 O at 1.88–2.12 Å
Si: neighbours 4 O at 1.57–1.68 Å
P: neighbours 4 O at 1.51–1.57 Å
O: neighbours 0 to 1 Si at 1.57–1.68 Å, 0 to 1 Y at 2.11–2.31 Å, 0 to 3 Na at 2.24–3.00 Å, 0 to 1 P at 1.51–1.57 Å, 0 to 1 Ta at 1.88–2.12 Å
Volume 511.2 Å³ per formula unit, formation energy -2685 kcal/mol

---

### NiH21C7P2Cl
Space group P2_1/c (No. 14), 256 atoms in the conventional cell
Cell: a = 11.424 Å, b = 18.794 Å, c = 11.110 Å, β = 90.18 °
Ni: neighbours 1 C at 1.93 Å, 2 P at 2.18 Å, 1 Cl at 2.25 Å
P: neighbours 3 C at 1.82 Å, 1 Ni at 2.18 Å
H: neighbours 1 C at 1.09 Å
C: neighbours 3 H at 1.09 Å, 0 to 1 Ni at 1.93 Å, 0 to 1 P at 1.82 Å
Cl: neighbours 1 Ni at 2.25 Å
Volume 298.1 Å³ per formula unit, formation energy -175 kcal/mol

---

Crystal structures (±0.05 eV per atom)

Y11Ni4In9
Space group Cmmm (No. 65), 48 atoms in the conventional cell
Cell: a = 14.313 Å, b = 21.510 Å, c = 3.607 Å
Y ×8 at 0.2459 0.1696 0.5000; neighbours 2 Ni at 2.74 Å, 6 In at 3.12–3.39 Å, 6 Y at 3.46–3.77 Å
Y ×4 at 0.5000 0.8742 0.5000; neighbours 4 Ni at 2.88 Å, 6 In at 3.25–3.33 Å, 7 Y at 3.61–4.59 Å
Y ×4 at 0.5000 0.6607 0.5000; neighbours 8 In at 3.23–3.40 Å, 6 Y at 3.46–4.59 Å
Y ×2 at 0.0000 0.0000 0.5000; neighbours 8 In at 3.18 Å, 6 Y at 3.46–4.46 Å
Y ×4 at 0.3119 0.0000 0.5000; neighbours 4 Ni at 2.87 Å, 6 In at 3.24–3.32 Å, 7 Y at 3.61–4.46 Å
In ×8 at 0.6045 0.7641 0.0000; neighbours 1 Ni at 2.97 Å, 1 In at 2.99 Å, 8 Y at 3.14–3.39 Å
In ×8 at 0.1489 0.0706 0.0000; neighbours 1 Ni at 2.92 Å, 1 In at 3.04 Å, 8 Y at 3.12–3.40 Å
In ×2 at 0.5000 0.0000 0.0000; neighbours 4 Ni at 3.08 Å, 8 Y at 3.24 Å
Ni ×8 at 0.3477 0.1013 0.0000; neighbours 6 Y at 2.74–2.88 Å, 3 In at 2.92–3.08 Å
Volume 555.2 Å³ per formula unit, formation energy -15.02 eV per formula unit

TmCu2
Space group Imma (No. 74), 12 atoms in the conventional cell
Cell: a = 4.266 Å, b = 6.662 Å, c = 7.228 Å
Tm ×4 at 0.0000 0.7500 0.9545; neighbours 12 Cu at 2.91–3.06 Å, 6 Tm at 3.40–4.27 Å
Cu ×8 at 0.5000 0.0529 0.8353; neighbours 4 Cu at 2.46–2.63 Å, 6 Tm at 2.91–3.06 Å
Volume 51.4 Å³ per formula unit, formation energy -0.77 eV per formula unit

YI3O9
Space group P2_1/c (No. 14), 52 atoms in the conventional cell
Cell: a = 7.032 Å, b = 8.442 Å, c = 13.274 Å, β = 99.56 °
Y ×4 at 0.3292 0.7550 0.3546; neighbours 8 O at 2.23–2.53 Å
I ×4 at 0.1691 0.4589 0.6427; neighbours 3 O at 1.78–1.81 Å
I ×4 at 0.7702 0.4789 0.8906; neighbours 3 O at 1.79–1.82 Å
I ×4 at 0.3369 0.2081 0.8886; neighbours 3 O at 1.80 Å
O ×4 at 0.8416 0.4679 0.2306; neighbours 1 I at 1.80 Å, 1 Y at 2.35 Å
O ×4 at 0.8237 0.4219 0.0224; neighbours 1 I at 1.79 Å, 1 Y at 2.53 Å
O ×4 at 0.3496 0.3064 0.6760; neighbours 1 I at 1.81 Å, 1 Y at 2.42 Å
O ×4 at 0.1343 0.1693 0.9520; neighbours 1 I at 1.80 Å
O ×4 at 0.9661 0.3304 0.6341; neighbours 1 I at 1.78 Å, 1 Y at 2.23 Å
O ×4 at 0.6519 0.9728 0.1828; neighbours 1 I at 1.81 Å, 1 Y at 2.44 Å
O ×4 at 0.5348 0.1671 0.9898; neighbours 1 I at 1.80 Å, 1 Y at 2.25 Å
O ×4 at 0.2733 0.7099 0.1755; neighbours 1 I at 1.82 Å, 1 Y at 2.37 Å
O ×4 at 0.4794 0.0279 0.6112; neighbours 1 I at 1.80 Å, 1 Y at 2.27 Å
Volume 194.3 Å³ per formula unit, formation energy -14.50 eV per formula unit

NaTi2HO5
Space group Cm (No. 8), 18 atoms in the conventional cell
Cell: a = 18.554 Å, b = 3.681 Å, c = 3.014 Å, β = 97.48 °
Na ×2 at 0.0378 0.5000 0.6351; neighbours 6 O at 2.32–2.53 Å
Ti ×2 at 0.7267 0.0000 0.2823; neighbours 6 O at 1.82–2.18 Å
Ti ×2 at 0.8470 0.5000 0.8789; neighbours 6 O at 1.81–2.20 Å
H ×2 at 0.9874 0.0000 0.3046; neighbours 1 O at 0.96 Å
O ×2 at 0.6707 0.0000 0.7377; neighbours 2 Ti at 1.82 Å, 1 Na at 2.45 Å
O ×2 at 0.7599 0.5000 0.3093; neighbours 4 Ti at 1.94–2.20 Å
O ×2 at 0.0185 0.0000 0.0730; neighbours 1 H at 0.96 Å, 4 Na at 2.32–2.50 Å
O ×2 at 0.9014 0.5000 0.4227; neighbours 2 Ti at 1.81 Å, 1 Na at 2.53 Å
O ×2 at 0.8121 0.0000 0.8512; neighbours 4 Ti at 1.95–2.18 Å
Volume 102.0 Å³ per formula unit, formation energy -23.43 eV per formula unit

PdN2Br4
Space group P4/mmm (No. 123), 7 atoms in the conventional cell
Cell: a = 8.901 Å, c = 2.916 Å
Pd ×1 at 0.0000 0.0000 0.0000; neighbours 4 Br at 2.43 Å
Br ×4 at 0.1929 0.1929 0.0000; neighbours 1 Pd at 2.43 Å
N ×2 at 0.5000 0.0000 0.5000
Volume 231.0 Å³ per formula unit, formation energy 9.71 eV per formula unit

Fe6O5F7
Space group P1 (No. 1), 18 atoms in the conventional cell
Cell: a = 4.656 Å, b = 5.583 Å, c = 7.623 Å, α = 85.75 °, β = 88.98 °, γ = 88.18 °
Fe ×1 at 0.4964 0.1670 0.3358; neighbours 2 O at 1.92 Å, 4 F at 1.93–1.99 Å
Fe ×1 at 0.4722 0.4869 0.0012; neighbours 3 O at 1.91–2.00 Å, 3 F at 2.00–2.15 Å
Fe ×1 at 0.5484 0.8360 0.6580; neighbours 2 O at 1.83–1.89 Å, 4 F at 1.96–2.11 Å
Fe ×1 at 0.0122 0.6598 0.3256; neighbours 2 O at 1.98–2.02 Å, 4 F at 2.06–2.09 Å
Fe ×1 at 0.9318 0.3345 0.6719; neighbours 3 O at 1.87–1.90 Å, 3 F at 2.08–2.27 Å
Fe ×1 at 0.0372 0.0174 0.0077; neighbours 3 O at 1.89–1.99 Å, 3 F at 2.01–2.24 Å
O ×1 at 0.8052 0.6270 0.5608; neighbours 3 Fe at 1.83–2.02 Å
O ×1 at 0.7975 0.2929 0.9042; neighbours 3 Fe at 1.87–2.00 Å
O ×1 at 0.6978 0.1248 0.5553; neighbours 3 Fe at 1.89–1.93 Å
O ×1 at 0.2973 0.2104 0.1163; neighbours 3 Fe at 1.89–1.92 Å
O ×1 at 0.2021 0.7132 0.0923; neighbours 3 Fe at 1.91–1.98 Å
F ×1 at 0.7884 0.9689 0.2252; neighbours 3 Fe at 1.95–2.09 Å
F ×1 at 0.6996 0.7976 0.8978; neighbours 3 Fe at 1.96–2.24 Å
F ×1 at 0.6887 0.4597 0.2354; neighbours 3 Fe at 1.99–2.06 Å
F ×1 at 0.3060 0.8717 0.4371; neighbours 3 Fe at 1.99–2.07 Å
F ×1 at 0.3071 0.5422 0.7609; neighbours 3 Fe at 2.00–2.27 Å
F ×1 at 0.2083 0.0352 0.7630; neighbours 3 Fe at 2.01–2.16 Å
F ×1 at 0.2038 0.3548 0.4515; neighbours 3 Fe at 1.93–2.08 Å
Volume 197.5 Å³ per formula unit, formation energy -38.00 eV per formula unit

CuHg3As2Br3
Space group C2/c (No. 15), 108 atoms in the conventional cell
Cell: a = 24.605 Å, b = 9.290 Å, c = 14.878 Å, β = 124.24 °
Cu ×4 at 0.0000 0.3897 0.7500; neighbours 4 Br at 2.41–2.60 Å
Cu ×8 at 0.8307 0.7668 0.7122; neighbours 4 Br at 2.37–2.65 Å
Hg ×8 at 0.6671 0.7955 0.7484; neighbours 2 As at 2.51 Å, 3 Br at 2.91–3.46 Å
Hg ×4 at 0.0000 0.8267 0.7500; neighbours 2 As at 2.51 Å, 4 Br at 2.97–3.33 Å
Hg ×8 at 0.3347 0.9961 0.4985; neighbours 2 As at 2.51 Å, 4 Br at 3.15–3.20 Å
Hg ×8 at 0.1695 0.0046 0.0052; neighbours 2 As at 2.50 Å, 4 Br at 3.11–3.41 Å
Hg ×4 at 0.0000 0.5000 0.0000; neighbours 2 As at 2.51 Å, 4 Br at 3.16–3.20 Å
Hg ×4 at 0.0000 0.0000 0.5000; neighbours 2 As at 2.49 Å, 4 Br at 3.22–3.31 Å
As ×8 at 0.0680 0.1325 0.4518; neighbours 1 As at 2.40 Å, 3 Hg at 2.49–2.51 Å
As ×8 at 0.2697 0.1426 0.0528; neighbours 1 As at 2.38 Å, 3 Hg at 2.50 Å
As ×8 at 0.5996 0.8560 0.5496; neighbours 1 As at 2.40 Å, 3 Hg at 2.51 Å
Br ×8 at 0.2289 0.3734 0.2376; neighbours 1 Cu at 2.37 Å, 3 Hg at 2.91–3.41 Å
Br ×8 at 0.9446 0.7421 0.0814; neighbours 1 Cu at 2.41 Å, 4 Hg at 3.16–3.32 Å
Br ×8 at 0.1199 0.9974 0.7531; neighbours 1 Cu at 2.37 Å, 4 Hg at 3.02–3.33 Å
Br ×4 at 0.7500 0.7500 0.5000; neighbours 2 Cu at 2.62 Å, 4 Hg at 3.11–3.16 Å
Br ×8 at 0.9229 0.4192 0.2506; neighbours 2 Cu at 2.60–2.65 Å, 4 Hg at 2.97–3.46 Å
Volume 234.3 Å³ per formula unit, formation energy -3.34 eV per formula unit

RbCeS2
Space group R-3m (No. 166), 12 atoms in the conventional cell
Cell: a = 4.225 Å, c = 22.723 Å
Rb ×3 at 0.3333 0.6667 0.6667; neighbours 6 S at 3.33 Å
Ce ×3 at 0.0000 0.0000 0.5000; neighbours 6 S at 2.87 Å
S ×6 at 0.6667 0.3333 0.5667; neighbours 3 Ce at 2.87 Å, 3 Rb at 3.33 Å
Volume 117.1 Å³ per formula unit, formation energy -8.59 eV per formula unit